## Relaxed crystal structures (calculated, machine-learned potential, ±0.03 eV/atom)

### AgAsN16S16O8F6
Space group P-1 (No. 2), 96 atoms in the conventional cell
Cell: a = 11.294 Å, b = 11.795 Å, c = 12.409 Å, α = 66.04 °, β = 83.30 °, γ = 88.52 °
Ag ×2 at 0.8257 0.3745 0.6287
As ×2 at 0.1935 0.6287 0.8799
S ×2 at 0.6676 0.5282 0.3914
S ×2 at 0.7016 0.7108 0.1352
S ×2 at 0.9644 0.6825 0.1466
S ×2 at 0.8843 0.1469 0.5094
S ×2 at 0.5666 0.1408 0.3795
S ×2 at 0.7669 0.9632 0.4401
S ×2 at 0.6580 0.5844 0.7041
S ×2 at 0.5800 0.6401 0.9002
S ×2 at 0.7908 0.8151 0.7901
S ×2 at 0.6215 0.2475 0.8714
S ×2 at 0.5707 0.0492 0.1198
S ×2 at 0.8360 0.0196 0.1136
S ×2 at 0.8795 0.6560 0.3807
S ×2 at 0.6398 0.1772 0.5723
S ×2 at 0.9007 0.6138 0.7240
S ×2 at 0.8071 0.0811 0.8733
N ×2 at 0.7923 0.5341 0.4365
N ×2 at 0.6495 0.6180 0.2641
N ×2 at 0.8430 0.7253 0.1005
N ×2 at 0.9731 0.6303 0.2837
N ×2 at 0.7785 0.2264 0.5334
N ×2 at 0.8576 0.0357 0.4796
N ×2 at 0.6442 0.0253 0.3989
N ×2 at 0.5875 0.2243 0.4462
N ×2 at 0.7913 0.5318 0.7279
N ×2 at 0.8791 0.7353 0.7411
N ×2 at 0.6654 0.7540 0.8595
N ×2 at 0.5935 0.5487 0.8374
N ×2 at 0.7505 0.2189 0.8270
N ×2 at 0.5594 0.1591 0.9930
N ×2 at 0.7009 0.0062 0.1545
N ×2 at 0.8814 0.0773 0.9783
O ×2 at 0.9494 0.6494 0.4720
O ×2 at 0.8134 0.7652 0.3243
O ×2 at 0.5849 0.2488 0.6325
O ×2 at 0.6341 0.0443 0.6317
O ×2 at 0.6046 0.5078 0.6581
O ×2 at 0.6632 0.7163 0.6377
O ×2 at 0.8933 0.0823 0.7794
O ×2 at 0.7135 0.9880 0.9191
F ×2 at 0.2000 0.4881 0.9994
F ×2 at 0.0460 0.6393 0.9246
F ×2 at 0.1877 0.7693 0.7594
F ×2 at 0.3420 0.6185 0.8348
F ×2 at 0.1567 0.5532 0.7940
F ×2 at 0.2333 0.7061 0.9630
Volume 749.9 Å³ per formula unit, formation energy -0.184 eV/atom

---

### KSbF6
Space group Ia-3 (No. 206), 64 atoms in the conventional cell
Cell: a = 10.072 Å
K ×8 at 0.5000 0.0000 0.5000
Sb ×8 at 0.7500 0.2500 0.2500
F ×48 at 0.8898 0.3583 0.3091
Volume 127.7 Å³ per formula unit, formation energy -2.733 eV/atom
Same arrangement of atoms: AgSbF6

---

### AlFe3F15
Space group P2_1 (No. 4), 38 atoms in the conventional cell
Cell: a = 4.880 Å, b = 10.350 Å, c = 9.997 Å, β = 100.23 °
Al ×2 at 0.0330 0.7736 0.3011
Fe ×2 at 0.3507 0.4660 0.9586
Fe ×2 at 0.4180 0.5064 0.5990
Fe ×2 at 0.5450 0.5221 0.2553
F ×2 at 0.8971 0.8351 0.1443
F ×2 at 0.1049 0.7499 0.7941
F ×2 at 0.7659 0.6735 0.3328
F ×2 at 0.3101 0.4044 0.1301
F ×2 at 0.1139 0.3958 0.5995
F ×2 at 0.4388 0.4545 0.4173
F ×2 at 0.4093 0.5330 0.7929
F ×2 at 0.7025 0.6022 0.6126
F ×2 at 0.5771 0.5872 0.0738
F ×2 at 0.9347 0.0623 0.0475
F ×2 at 0.7742 0.1450 0.7442
F ×2 at 0.7975 0.1347 0.4576
F ×2 at 0.3775 0.8634 0.0434
F ×2 at 0.1405 0.9301 0.7153
F ×2 at 0.3497 0.8608 0.3470
Volume 248.5 Å³ per formula unit, formation energy -2.247 eV/atom

---

### RbLiMoO5
Space group Pbca (No. 61), 64 atoms in the conventional cell
Cell: a = 6.764 Å, b = 12.569 Å, c = 11.717 Å
Rb ×8 at 0.8713 0.6047 0.6632
Li ×8 at 0.0893 0.6733 0.4114
Mo ×8 at 0.1327 0.8679 0.6331
O ×8 at 0.0350 0.7814 0.5229
O ×8 at 0.9741 0.9743 0.6575
O ×8 at 0.1621 0.7934 0.7601
O ×8 at 0.3633 0.9181 0.5876
O ×8 at 0.2627 0.6416 0.5471
Volume 124.5 Å³ per formula unit, formation energy -1.628 eV/atom

---

### KNa2TbSi8O24
Space group P-1 (No. 2), 72 atoms in the conventional cell
Cell: a = 6.535 Å, b = 13.540 Å, c = 13.760 Å, α = 118.83 °, β = 90.49 °, γ = 90.72 °
K ×1 at 0.0000 0.0000 0.5000
K ×1 at 0.0000 0.5000 0.0000
Na ×2 at 0.9490 0.7263 0.7569
Na ×2 at 0.5196 0.1192 0.1059
Tb ×1 at 0.0000 0.5000 0.5000
Tb ×1 at 0.0000 0.0000 0.0000
Si ×2 at 0.7781 0.7499 0.5304
Si ×2 at 0.7677 0.4838 0.2470
Si ×2 at 0.5952 0.8810 0.1074
Si ×2 at 0.2435 0.0329 0.2443
Si ×2 at 0.2227 0.7408 0.9750
Si ×2 at 0.0276 0.7022 0.3293
Si ×2 at 0.4024 0.6069 0.3777
Si ×2 at 0.9809 0.8248 0.1873
O ×2 at 0.5722 0.7006 0.4573
O ×2 at 0.5289 0.5150 0.2703
O ×2 at 0.0485 0.9549 0.2407
O ×2 at 0.1177 0.7415 0.0831
O ×2 at 0.2671 0.5565 0.4373
O ×2 at 0.0059 0.7917 0.2835
O ×2 at 0.1994 0.0824 0.1620
O ×2 at 0.1146 0.8216 0.9368
O ×2 at 0.7222 0.8760 0.6274
O ×2 at 0.7851 0.3913 0.1148
O ×2 at 0.2635 0.6727 0.3268
O ×2 at 0.9433 0.7730 0.4538
O ×2 at 0.8908 0.5921 0.2496
O ×2 at 0.7050 0.9580 0.0641
O ×2 at 0.7463 0.8131 0.1475
O ×2 at 0.8707 0.6756 0.5786
O ×2 at 0.8669 0.4402 0.3239
O ×2 at 0.4438 0.9539 0.2090
O ×2 at 0.4607 0.7827 0.0048
O ×2 at 0.3248 0.7696 0.6846
O ×2 at 0.4501 0.3024 0.2552
O ×2 at 0.4359 0.9627 0.4824
O ×2 at 0.4373 0.5084 0.0350
O ×2 at 0.4611 0.6966 0.6619
Volume 533.2 Å³ per formula unit, formation energy -2.636 eV/atom

---

### RbNa2Al3Ge3O13
Space group Pc (No. 7), 44 atoms in the conventional cell
Cell: a = 5.232 Å, b = 8.213 Å, c = 16.316 Å, β = 108.54 °
Rb ×2 at 0.4356 0.9585 0.7550
Na ×2 at 0.5592 0.6712 0.9952
Na ×2 at 0.0704 0.3223 0.0062
Al ×2 at 0.1733 0.3930 0.6442
Al ×2 at 0.8712 0.3951 0.3565
Al ×2 at 0.5306 0.1019 0.0029
Ge ×2 at 0.3885 0.3864 0.8578
Ge ×2 at 0.6553 0.3884 0.1442
Ge ×2 at 0.0259 0.8919 0.9985
O ×2 at 0.2073 0.5514 0.8779
O ×2 at 0.4152 0.5383 0.0980
O ×2 at 0.3563 0.9188 1.0000
O ×2 at 0.2995 0.3272 0.7508
O ×2 at 0.6833 0.3605 0.2507
O ×2 at 0.8600 0.0741 0.0009
O ×2 at 0.7219 0.4513 0.9013
O ×2 at 0.9506 0.4406 0.1243
O ×2 at 0.3392 0.2186 0.9152
O ×2 at 0.5249 0.2050 0.0956
O ×2 at 0.8371 0.7885 0.9064
O ×2 at 0.0083 0.7747 0.0853
O ×2 at 0.9234 0.8601 0.2329
Volume 332.4 Å³ per formula unit, formation energy -2.372 eV/atom

---

### Mn5S3O15
Space group P2_1/m (No. 11), 46 atoms in the conventional cell
Cell: a = 7.230 Å, b = 7.937 Å, c = 9.725 Å, β = 96.56 °
Mn ×4 at 0.3181 0.0500 0.3850
Mn ×2 at 0.0383 0.2500 0.5877
Mn ×4 at 0.0352 0.0559 0.8382
S ×2 at 0.6312 0.2500 0.8406
S ×2 at 0.6774 0.2500 0.3629
S ×2 at 0.2573 0.2500 0.0770
O ×2 at 0.8482 0.2500 0.8729
O ×2 at 0.8797 0.2500 0.4182
O ×2 at 0.2498 0.2500 0.4857
O ×2 at 0.3032 0.2500 0.2318
O ×4 at 0.4117 0.5956 0.2493
O ×4 at 0.0786 0.5414 0.3413
O ×4 at 0.5921 0.0995 0.4361
O ×4 at 0.7943 0.0754 0.1598
O ×4 at 0.1254 0.0967 0.0504
O ×2 at 0.1563 0.2500 0.7746
Volume 277.2 Å³ per formula unit, formation energy -1.473 eV/atom

---

### CoV2O6
Space group P1 (No. 1), 9 atoms in the conventional cell
Cell: a = 4.945 Å, b = 5.060 Å, c = 5.133 Å, α = 60.91 °, β = 68.01 °, γ = 78.77 °
V ×1 at 0.9846 0.9992 0.9749
V ×1 at 0.4113 0.6314 0.5295
Co ×1 at 0.0735 0.3073 0.3074
O ×1 at 0.2855 0.3004 0.5958
O ×1 at 0.2738 0.9261 0.2676
O ×1 at 0.2874 0.6579 0.8752
O ×1 at 0.8256 0.2587 0.0928
O ×1 at 0.8114 0.0185 0.7515
O ×1 at 0.7984 0.6497 0.3553
Volume 104.1 Å³ per formula unit, formation energy -2.081 eV/atom